Relaxed crystal structure (calculated, ±1.2 kcal/mol per atom)

### Lu3Ru4Ge13
Space group Pm-3n (No. 223), 40 atoms in the conventional cell
Cell: a = 8.881 Å
Lu ×6 at 0.5000 0.0000 0.2500; neighbours 12 Ge at 3.12–3.18 Å, 4 Ru at 3.14 Å, 2 Lu at 4.44 Å
Ge ×2 at 0.0000 0.0000 0.0000
Ge ×24 at 0.2999 0.8545 0.0000; neighbours 2 Ru at 2.45 Å, 1 Ge at 2.58 Å, 3 Lu at 3.12–3.18 Å
Ru ×8 at 0.2500 0.7500 0.2500; neighbours 6 Ge at 2.45 Å, 3 Lu at 3.14 Å
Volume 350.2 Å³ per formula unit, formation energy -202 kcal/mol
Same arrangement of atoms: Tm3Ir4Ge13, Dy3Ir4Ge13, Er3Ru4Ge13, Gd3Ru4Ge13


Relaxed crystal structures

### LuTiGe
Space group P4/nmm (No. 129), 6 atoms in the conventional cell, origin choice 2
Cell: a = 3.993 Å, c = 7.445 Å
Lu ×2 at 0.2500 0.2500 0.3439; neighbours 5 Ge at 2.90–3.00 Å, 4 Ti at 3.25 Å, 8 Lu at 3.66–3.99 Å
Ti ×2 at 0.7500 0.2500 0.0000; neighbours 4 Ge at 2.75 Å, 8 Ti at 2.82–3.99 Å, 4 Lu at 3.25 Å
Ge ×2 at 0.7500 0.7500 0.2533; neighbours 4 Ti at 2.75 Å, 5 Lu at 2.90–3.00 Å
Volume 59.3 Å³ per formula unit, formation energy -53 kcal/mol

### Lu4Zn5Ge6
Space group Cmc2_1 (No. 36), 60 atoms in the conventional cell
Cell: a = 4.150 Å, b = 18.240 Å, c = 14.964 Å
Lu ×4 at 0.5000 0.4674 0.2637; neighbours 8 Ge at 2.97–3.61 Å, 5 Zn at 2.97–3.07 Å, 6 Lu at 3.65–4.15 Å
Lu ×4 at 0.0000 0.1662 0.3032; neighbours 6 Ge at 2.86–2.96 Å, 7 Zn at 3.27–3.45 Å, 6 Lu at 3.67–4.15 Å
Lu ×4 at 0.5000 0.3252 0.4439; neighbours 6 Ge at 2.83–2.88 Å, 5 Zn at 3.24–3.42 Å, 6 Lu at 3.59–4.15 Å
Lu ×4 at 0.0000 0.0168 0.5000; neighbours 8 Ge at 2.93–3.79 Å, 5 Zn at 3.12–3.75 Å, 6 Lu at 3.59–4.15 Å
Zn ×4 at 0.0000 0.4360 0.6842; neighbours 4 Ge at 2.47–2.54 Å, 1 Zn at 2.62 Å, 6 Lu at 2.97–3.75 Å
Zn ×4 at 0.0000 0.1525 0.6269; neighbours 4 Ge at 2.51–2.59 Å, 5 Zn at 2.72–3.01 Å, 2 Lu at 3.00–3.12 Å
Zn ×4 at 0.5000 0.1504 0.4813; neighbours 4 Ge at 2.47–2.68 Å, 2 Zn at 3.01 Å, 5 Lu at 3.21–3.39 Å
Zn ×4 at 0.0000 0.3014 0.6232; neighbours 4 Ge at 2.51–2.61 Å, 2 Zn at 2.62–2.72 Å, 4 Lu at 3.42–3.45 Å
Zn ×4 at 0.0000 0.3438 0.2719; neighbours 4 Ge at 2.48–2.69 Å, 2 Zn at 3.00 Å, 5 Lu at 3.07–3.32 Å
Ge ×4 at 0.5000 0.2696 0.2667; neighbours 4 Zn at 2.48–2.53 Å, 4 Lu at 2.84–3.61 Å
Ge ×4 at 0.0000 0.4303 0.4071; neighbours 1 Ge at 2.49 Å, 1 Zn at 2.57 Å, 6 Lu at 2.88–3.06 Å
Ge ×4 at 0.5000 0.2757 0.9836; neighbours 4 Zn at 2.47–2.52 Å, 4 Lu at 2.84–3.79 Å
Ge ×4 at 0.0000 0.4402 0.8541; neighbours 1 Ge at 2.49 Å, 2 Zn at 2.52–2.54 Å, 6 Lu at 2.94–3.11 Å
Ge ×4 at 0.0000 0.4329 0.1285; neighbours 5 Zn at 2.53–2.69 Å, 4 Lu at 2.97 Å
Ge ×4 at 0.0000 0.1118 0.1170; neighbours 4 Zn at 2.47–2.61 Å, 4 Lu at 2.83–3.43 Å
Volume 283.2 Å³ per formula unit, formation energy -192 kcal/mol